Relaxed crystal structures (computed, from a machine-learned potential, ±0.03 eV/atom)

Li7Mn7P8O34
Space group Pc (No. 7), 112 atoms in the conventional cell
Cell: a = 8.096 Å, b = 19.556 Å, c = 9.397 Å, β = 110.10 °
Li ×2; neighbours 4 O at 1.98–2.41 Å
Li ×2; neighbours 4 O at 1.90–2.08 Å
Li ×2; neighbours 4 O at 2.04–2.19 Å
Li ×2; neighbours 3 O at 1.91–2.09 Å
Li ×2; neighbours 3 O at 1.88–2.06 Å
Li ×2; neighbours 4 O at 2.01–2.23 Å
Li ×2; neighbours 4 O at 1.91–2.08 Å
Mn ×2; neighbours 5 O at 1.84–2.06 Å
Mn ×2; neighbours 6 O at 1.88–2.66 Å
Mn ×2; neighbours 6 O at 1.89–2.54 Å
Mn ×2; neighbours 6 O at 1.83–2.17 Å
Mn ×2; neighbours 6 O at 1.88–2.56 Å
Mn ×2; neighbours 6 O at 1.87–2.67 Å
Mn ×2; neighbours 6 O at 1.83–2.63 Å
P ×2; neighbours 4 O at 1.51–1.56 Å
P ×2; neighbours 4 O at 1.52–1.55 Å
P ×2; neighbours 4 O at 1.53–1.55 Å
P ×2; neighbours 4 O at 1.50–1.59 Å
P ×2; neighbours 4 O at 1.50–1.58 Å
P ×2; neighbours 4 O at 1.52–1.55 Å
P ×2; neighbours 4 O at 1.54 Å
P ×2; neighbours 4 O at 1.51–1.56 Å
O ×2; neighbours 1 P at 1.54 Å, 1 Li at 1.90 Å, 1 Mn at 1.94 Å
O ×2; neighbours 1 P at 1.56 Å, 1 Mn at 1.93 Å, 1 Li at 1.96 Å
O ×2; neighbours 3 Mn at 1.84–1.94 Å
O ×2; neighbours 1 P at 1.55 Å, 1 Mn at 1.97 Å, 1 Li at 2.09 Å
O ×2; neighbours 1 P at 1.54 Å, 1 Mn at 1.87 Å
O ×2; neighbours 1 P at 1.54 Å, 1 Mn at 2.00 Å
O ×2; neighbours 1 P at 1.54 Å, 1 Mn at 1.94 Å
O ×2; neighbours 1 P at 1.51 Å, 1 Mn at 2.08 Å
O ×2; neighbours 1 P at 1.53 Å, 1 Li at 1.98 Å, 1 Mn at 2.02 Å
O ×2; neighbours 1 P at 1.53 Å, 1 Li at 2.01 Å, 1 Mn at 2.07 Å
O ×2; neighbours 1 P at 1.52 Å, 1 Li at 1.93 Å, 1 Mn at 2.06 Å
O ×2; neighbours 1 P at 1.55 Å, 2 Mn at 1.93–2.67 Å
O ×2; neighbours 1 P at 1.54 Å, 1 Mn at 1.93 Å, 1 Li at 2.02 Å
O ×2; neighbours 1 P at 1.59 Å, 2 Mn at 1.83–2.54 Å, 1 Li at 2.07 Å
O ×2; neighbours 1 P at 1.55 Å, 1 Mn at 2.00 Å, 1 Li at 2.19 Å
O ×2; neighbours 1 P at 1.50 Å, 2 Li at 1.91–2.07 Å
O ×2; neighbours 1 P at 1.54 Å, 1 Mn at 1.91 Å
O ×2; neighbours 1 P at 1.55 Å, 1 Mn at 1.88 Å
O ×2; neighbours 1 P at 1.50 Å, 2 Li at 1.88–2.14 Å
O ×2; neighbours 1 P at 1.55 Å, 1 Mn at 2.07 Å, 2 Li at 2.23–2.41 Å
O ×2; neighbours 1 P at 1.58 Å, 2 Mn at 1.85–2.56 Å, 1 Li at 2.08 Å
O ×2; neighbours 1 P at 1.54 Å, 1 Mn at 1.95 Å, 1 Li at 2.04 Å
O ×2; neighbours 1 P at 1.55 Å, 2 Mn at 1.92–2.66 Å
O ×2; neighbours 1 P at 1.54 Å, 2 Li at 1.99 Å, 1 Mn at 2.17 Å
O ×2; neighbours 1 P at 1.52 Å, 1 Li at 2.08 Å, 1 Mn at 2.09 Å
O ×2; neighbours 1 P at 1.55 Å, 2 Li at 2.03–2.08 Å, 1 Mn at 2.06 Å
O ×2; neighbours 1 P at 1.51 Å, 1 Mn at 2.05 Å
O ×2; neighbours 1 P at 1.56 Å, 1 Li at 1.98 Å, 1 Mn at 2.02 Å
O ×2; neighbours 1 P at 1.53 Å, 2 Mn at 2.04–2.63 Å
O ×2; neighbours 1 P at 1.54 Å, 1 Mn at 1.88 Å
O ×2; neighbours 1 P at 1.55 Å, 1 Mn at 1.97 Å, 1 Li at 2.06 Å
O ×2; neighbours 3 Mn at 1.83–1.92 Å
O ×2; neighbours 1 P at 1.56 Å, 1 Mn at 1.91 Å, 1 Li at 1.97 Å
O ×2; neighbours 1 P at 1.55 Å, 1 Li at 1.91 Å, 1 Mn at 1.95 Å
Volume 698.7 Å³ per formula unit, formation energy -2.376 eV/atom

Li7Mn4P6O24
Space group P1 (No. 1), 41 atoms in the conventional cell
Cell: a = 8.220 Å, b = 8.339 Å, c = 8.791 Å, α = 64.86 °, β = 62.76 °, γ = 60.56 °
Li ×1; neighbours 4 O at 1.89–2.11 Å
Li ×1; neighbours 4 O at 1.93–2.04 Å
Li ×1; neighbours 3 O at 2.01–2.03 Å
Li ×1; neighbours 4 O at 1.88–2.04 Å
Li ×1; neighbours 4 O at 1.86–2.17 Å
Li ×1; neighbours 4 O at 1.96–2.09 Å
Li ×1; neighbours 4 O at 1.94–2.08 Å
Mn ×1; neighbours 6 O at 1.91–2.18 Å
Mn ×1; neighbours 6 O at 2.07–2.31 Å
Mn ×1; neighbours 6 O at 1.86–2.30 Å
Mn ×1; neighbours 6 O at 1.87–2.20 Å
P ×1; neighbours 4 O at 1.52–1.56 Å
P ×1; neighbours 4 O at 1.50–1.55 Å
P ×1; neighbours 4 O at 1.48–1.58 Å
P ×1; neighbours 4 O at 1.49–1.55 Å
P ×1; neighbours 4 O at 1.50–1.55 Å
P ×1; neighbours 4 O at 1.51–1.59 Å
O ×1; neighbours 1 P at 1.54 Å, 1 Li at 1.90 Å, 1 Mn at 1.98 Å
O ×1; neighbours 1 P at 1.55 Å, 2 Li at 1.93–2.04 Å, 1 Mn at 2.08 Å
O ×1; neighbours 1 P at 1.53 Å, 1 Li at 1.89 Å, 1 Mn at 2.13 Å
O ×1; neighbours 1 P at 1.56 Å, 2 Li at 1.93–2.08 Å, 1 Mn at 2.07 Å
O ×1; neighbours 1 P at 1.55 Å, 2 Li at 1.94–2.09 Å, 1 Mn at 2.11 Å
O ×1; neighbours 1 P at 1.48 Å, 1 Mn at 2.06 Å
O ×1; neighbours 1 P at 1.52 Å, 1 Li at 1.86 Å, 1 Mn at 2.20 Å
O ×1; neighbours 1 P at 1.52 Å, 1 Mn at 1.86 Å
O ×1; neighbours 1 P at 1.55 Å, 1 Mn at 1.95 Å, 1 Li at 1.97 Å
O ×1; neighbours 1 P at 1.54 Å, 2 Li at 2.01–2.03 Å, 1 Mn at 2.20 Å
O ×1; neighbours 1 P at 1.50 Å, 1 Mn at 1.92 Å
O ×1; neighbours 1 P at 1.55 Å, 1 Li at 1.94 Å, 1 Mn at 1.95 Å
O ×1; neighbours 1 P at 1.55 Å, 1 Li at 1.96 Å, 1 Mn at 1.98 Å
O ×1; neighbours 1 P at 1.50 Å, 1 Mn at 1.87 Å
O ×1; neighbours 1 P at 1.55 Å, 1 Mn at 1.91 Å, 1 Li at 1.97 Å
O ×1; neighbours 1 P at 1.54 Å, 2 Li at 2.02 Å, 1 Mn at 2.22 Å
O ×1; neighbours 1 P at 1.51 Å, 1 Mn at 1.88 Å
O ×1; neighbours 1 P at 1.52 Å, 1 Li at 1.88 Å, 1 Mn at 2.30 Å
O ×1; neighbours 1 P at 1.49 Å, 1 Mn at 2.10 Å
O ×1; neighbours 1 P at 1.55 Å, 2 Li at 1.97–2.04 Å, 1 Mn at 2.18 Å
O ×1; neighbours 1 P at 1.59 Å, 1 Mn at 1.93 Å, 2 Li at 2.09–2.11 Å
O ×1; neighbours 1 P at 1.54 Å, 2 Li at 1.97–2.01 Å, 1 Mn at 2.31 Å
O ×1; neighbours 1 P at 1.58 Å, 1 Mn at 1.97 Å, 2 Li at 2.01–2.17 Å
O ×1; neighbours 1 P at 1.54 Å, 1 Li at 1.94 Å, 1 Mn at 1.95 Å
Volume 450.8 Å³ per formula unit, formation energy -2.499 eV/atom